Solid-state reactions, energies at 0 K (calculated, from a machine-learned potential)

Bi2O3 + 6 SO3 = Bi2S6O21
Formation energies (eV): Bi2O3 −5.924; SO3 −4.853; Bi2S6O21 −40.838.
ΔE = 1×(−40.838) − 1×(−5.924) − 6×(−4.853) ≈ −5.80 ± 0.7 eV

3 SrO + 2 MnO2 = Sr3Mn2O7
Formation energies (eV): SrO −6.148; MnO2 −5.496; Sr3Mn2O7 −31.970.
ΔE = 1×(−31.970) − 3×(−6.148) − 2×(−5.496) ≈ −2.53 ± 0.2 eV

CeO2 + ThO2 = CeThO4
Formation energies (eV): CeO2 −11.44; ThO2 −12.79; CeThO4 −24.13.
ΔE = 1×(−24.13) − 1×(−11.44) − 1×(−12.79) = 0.10 ± 0.1 eV

FeBr2 + KBr = KFeBr3
Formation energies (eV): FeBr2 −2.43; KBr −4.01; KFeBr3 −6.52.
ΔE = 1×(−6.52) − 1×(−2.43) − 1×(−4.01) = −0.08 ± 0.04 eV

LiF + CsF = CsLiF2
Formation energies (eV): LiF −6.42; CsF −5.76; CsLiF2 −12.21.
ΔE = 1×(−12.21) − 1×(−6.42) − 1×(−5.76) = −0.03 ± 0.03 eV

Re2O7 + 3 Na2O = 2 Na3ReO5
Formation energies (eV): Re2O7 −13.34; Na2O −4.29; Na3ReO5 −16.96.
ΔE = 2×(−16.96) − 1×(−13.34) − 3×(−4.29) = −7.71 ± 0.3 eV

3 MoO3 + Nd2O3 = Nd2Mo3O12
Formation energies (eV): MoO3 −7.804; Nd2O3 −18.724; Nd2Mo3O12 −44.744.
ΔE = 1×(−44.744) − 3×(−7.804) − 1×(−18.724) ≈ −2.61 ± 0.3 eV

2 SiO2 + Al2O3 = Al2Si2O7
Formation energies (eV): SiO2 −9.555; Al2O3 −17.463; Al2Si2O7 −36.523.
ΔE = 1×(−36.523) − 2×(−9.555) − 1×(−17.463) ≈ 0.05 ± 0.18 eV

Li3N + Mn3N2 = 3 LiMnN
Formation energies (eV): Li3N −1.739; Mn3N2 −1.763; LiMnN −1.263.
ΔE = 3×(−1.263) − 1×(−1.739) − 1×(−1.763) ≈ −0.29 ± 0.3 eV

4 CuO + 3 SeO2 = Cu4Se3O10
Formation energies (eV): CuO −1.61; SeO2 −2.38; Cu4Se3O10 −15.21.
ΔE = 1×(−15.21) − 4×(−1.61) − 3×(−2.38) = −1.63 ± 0.5 eV